# Crystal structures (computed, machine-learned potential, ±0.7 kcal/mol per atom)

### Fe3P4O14
Space group P2_1/c (No. 14), 42 atoms in the conventional cell
Cell: a = 7.157 Å, b = 7.744 Å, c = 9.280 Å, β = 110.39 °
Fe ×4 at 0.8038 0.6297 0.4668; neighbours 6 O at 1.92–2.13 Å
Fe ×2 at 0.0000 0.5000 0.0000; neighbours 6 O at 2.00–2.21 Å
P ×4 at 0.1184 0.7112 0.3036; neighbours 4 O at 1.48–1.58 Å
P ×4 at 0.4049 0.0541 0.7941; neighbours 4 O at 1.51–1.60 Å
O ×4 at 0.7263 0.6353 0.8588; neighbours 1 P at 1.54 Å, 2 Fe at 2.06–2.21 Å
O ×4 at 0.9898 0.7175 0.1334; neighbours 1 P at 1.53 Å, 2 Fe at 2.03–2.11 Å
O ×4 at 0.9615 0.0765 0.1083; neighbours 1 P at 1.55 Å, 2 Fe at 2.07–2.13 Å
O ×4 at 0.8478 0.3788 0.1138; neighbours 1 P at 1.48 Å, 1 Fe at 2.00 Å
O ×4 at 0.3207 0.8636 0.7976; neighbours 2 P at 1.58–1.60 Å
O ×4 at 0.3804 0.1526 0.9262; neighbours 1 P at 1.51 Å, 1 Fe at 1.92 Å
O ×4 at 0.3806 0.5213 0.6886; neighbours 1 P at 1.51 Å, 1 Fe at 1.97 Å
Volume 241.0 Å³ per formula unit, formation energy -1088 kcal/mol

### FeP2O7
Space group P-1 (No. 2), 20 atoms in the conventional cell
Cell: a = 6.289 Å, b = 6.515 Å, c = 6.758 Å, α = 89.00 °, β = 65.70 °, γ = 83.98 °
Fe ×2 at 0.1022 0.6507 0.7806; neighbours 6 O at 1.91–2.17 Å
P ×2 at 0.3482 0.3828 0.3309; neighbours 4 O at 1.50–1.63 Å
P ×2 at 0.2145 0.1392 0.7359; neighbours 4 O at 1.48–1.58 Å
O ×2 at 0.3944 0.6248 0.8130; neighbours 1 P at 1.50 Å, 1 Fe at 1.93 Å
O ×2 at 0.5846 0.8942 0.1801; neighbours 1 P at 1.58 Å
O ×2 at 0.9069 0.0488 0.2426; neighbours 1 P at 1.48 Å, 1 Fe at 1.96 Å
O ×2 at 0.3278 0.1878 0.4892; neighbours 2 P at 1.56–1.63 Å
O ×2 at 0.2092 0.3412 0.2047; neighbours 1 P at 1.50 Å, 1 Fe at 1.91 Å
O ×2 at 0.0715 0.3303 0.8690; neighbours 1 P at 1.52 Å, 2 Fe at 2.16 Å
O ×2 at 0.2505 0.5726 0.4789; neighbours 1 P at 1.51 Å, 1 Fe at 1.91 Å
Volume 125.4 Å³ per formula unit, formation energy -463 kcal/mol

### FePO4
Space group Pbca (No. 61), 48 atoms in the conventional cell
Cell: a = 8.588 Å, b = 9.175 Å, c = 9.097 Å
Fe ×8 at 0.5668 0.7197 0.0969; neighbours 4 O at 1.85–1.87 Å
P ×8 at 0.1209 0.1078 0.8168; neighbours 4 O at 1.52 Å
O ×8 at 0.1109 0.1861 0.6685; neighbours 1 P at 1.53 Å, 1 Fe at 1.87 Å
O ×8 at 0.3835 0.0567 0.2912; neighbours 1 P at 1.53 Å, 1 Fe at 1.86 Å
O ×8 at 0.0208 0.6545 0.5912; neighbours 1 P at 1.54 Å, 1 Fe at 1.86 Å
O ×8 at 0.7710 0.1474 0.6031; neighbours 1 P at 1.52 Å, 1 Fe at 1.85 Å
Volume 89.6 Å³ per formula unit, formation energy -300 kcal/mol

---

### Fe2P3O10
Space group P-1 (No. 2), 30 atoms in the conventional cell
Cell: a = 4.646 Å, b = 8.422 Å, c = 8.848 Å, α = 89.67 °, β = 82.16 °, γ = 89.69 °
Fe ×2 at 0.9568 0.5693 0.3280; neighbours 6 O at 1.90–2.16 Å
Fe ×2 at 0.0494 0.0664 0.6734; neighbours 6 O at 2.00–2.23 Å
P ×2 at 0.3389 0.2540 0.1852; neighbours 4 O at 1.47–1.59 Å
P ×2 at 0.3874 0.7472 0.5378; neighbours 4 O at 1.51–1.58 Å
P ×2 at 0.4723 0.2555 0.8525; neighbours 4 O at 1.49–1.59 Å
O ×2 at 0.4015 0.7473 0.7149; neighbours 2 P at 1.58 Å
O ×2 at 0.5298 0.2658 0.0250; neighbours 2 P at 1.57–1.59 Å
O ×2 at 0.6964 0.7405 0.4551; neighbours 1 P at 1.52 Å, 2 Fe at 2.11–2.23 Å
O ×2 at 0.1721 0.4051 0.2160; neighbours 1 P at 1.49 Å, 1 Fe at 1.90 Å
O ×2 at 0.6917 0.5945 0.1810; neighbours 1 P at 1.52 Å, 1 Fe at 1.92 Å
O ×2 at 0.1739 0.1053 0.2041; neighbours 1 P at 1.47 Å, 1 Fe at 2.01 Å
O ×2 at 0.7749 0.1026 0.4941; neighbours 1 P at 1.51 Å, 2 Fe at 2.14–2.19 Å
O ×2 at 0.3176 0.1048 0.8277; neighbours 1 P at 1.49 Å, 1 Fe at 2.00 Å
O ×2 at 0.7828 0.2589 0.7654; neighbours 1 P at 1.54 Å, 2 Fe at 1.99–2.13 Å
O ×2 at 0.7820 0.4048 0.4890; neighbours 1 P at 1.54 Å, 2 Fe at 2.07–2.16 Å
Volume 171.5 Å³ per formula unit, formation energy -786 kcal/mol

### Fe3P2O16
Space group C2 (No. 5), 42 atoms in the conventional cell
Cell: a = 10.179 Å, b = 13.507 Å, c = 4.569 Å, β = 113.42 °
Fe ×2 at 0.5000 0.4177 0.5000; neighbours 6 O at 1.85–2.27 Å
Fe ×2 at 0.5000 0.1094 0.5000; neighbours 6 O at 1.94–2.10 Å
Fe ×2 at 0.5000 0.8949 0.5000; neighbours 6 O at 1.94–2.09 Å
P ×4 at 0.3164 0.0037 0.8118; neighbours 4 O at 1.52–1.57 Å
O ×4 at 0.1542 0.0001 0.7061; neighbours 1 P at 1.53 Å, 1 Fe at 1.85 Å
O ×4 at 0.3828 0.0064 0.1858; neighbours 1 P at 1.57 Å, 2 Fe at 2.01–2.09 Å
O ×4 at 0.3660 0.9093 0.7037; neighbours 1 P at 1.52 Å, 1 Fe at 1.94 Å
O ×4 at 0.3627 0.0985 0.6959; neighbours 1 P at 1.53 Å, 1 Fe at 1.94 Å
O ×4 at 0.5586 0.3898 0.1328; neighbours 1 O at 1.32 Å, 1 Fe at 2.03 Å
O ×4 at 0.5594 0.6186 0.1052; neighbours 1 O at 1.21 Å
O ×4 at 0.4391 0.7546 0.3759; neighbours 1 O at 1.31 Å, 1 Fe at 2.01 Å
O ×4 at 0.4355 0.2569 0.3829; neighbours 1 O at 1.32 Å, 2 Fe at 2.10–2.27 Å
Volume 288.2 Å³ per formula unit, formation energy -601 kcal/mol

### Fe2P3O13
Space group P1 (No. 1), 36 atoms in the conventional cell
Cell: a = 6.238 Å, b = 7.530 Å, c = 10.326 Å, α = 70.82 °, β = 86.49 °, γ = 81.69 °
Fe ×1 at 0.1648 0.9131 0.3975; neighbours 6 O at 1.87–2.30 Å
Fe ×1 at 0.8152 0.0768 0.5911; neighbours 6 O at 1.87–2.28 Å
Fe ×1 at 0.2204 0.2445 0.9073; neighbours 6 O at 1.88–2.40 Å
Fe ×1 at 0.7664 0.7442 0.0831; neighbours 6 O at 1.80–2.38 Å
P ×1 at 0.7357 0.1697 0.8764; neighbours 4 O at 1.51–1.57 Å
P ×1 at 0.3026 0.0277 0.6671; neighbours 4 O at 1.49–1.60 Å
P ×1 at 0.1214 0.7005 0.7102; neighbours 4 O at 1.50–1.62 Å
P ×1 at 0.2521 0.8162 0.1203; neighbours 4 O at 1.52–1.57 Å
P ×1 at 0.6772 0.9712 0.3176; neighbours 4 O at 1.48–1.60 Å
P ×1 at 0.8597 0.2941 0.2805; neighbours 4 O at 1.51–1.61 Å
O ×1 at 0.1963 0.7717 0.2716; neighbours 1 P at 1.52 Å, 1 Fe at 1.92 Å
O ×1 at 0.7023 0.9547 0.9379; neighbours 1 P at 1.57 Å, 1 Fe at 1.80 Å
O ×1 at 0.9016 0.8166 0.7158; neighbours 1 P at 1.53 Å, 1 Fe at 1.98 Å
O ×1 at 0.6870 0.1894 0.2320; neighbours 2 P at 1.60–1.61 Å
O ×1 at 0.8520 0.4888 0.1746; neighbours 1 P at 1.51 Å, 1 Fe at 1.86 Å
O ×1 at 0.5226 0.0437 0.6042; neighbours 1 P at 1.49 Å, 1 Fe at 1.87 Å
O ×1 at 0.2447 0.1427 0.7615; neighbours 1 P at 1.50 Å, 1 Fe at 1.89 Å
O ×1 at 0.6299 0.5653 0.5276; neighbours 1 O at 1.20 Å
O ×1 at 0.2869 0.0237 0.0578; neighbours 1 P at 1.52 Å, 1 Fe at 1.88 Å
O ×1 at 0.7895 0.2020 0.7261; neighbours 1 P at 1.51 Å, 1 Fe at 1.91 Å
O ×1 at 0.4697 0.6958 0.0983; neighbours 1 P at 1.57 Å, 1 Fe at 1.92 Å
O ×1 at 0.7901 0.2966 0.4224; neighbours 1 P at 1.51 Å, 1 Fe at 1.96 Å
O ×1 at 0.0790 0.1787 0.2739; neighbours 1 P at 1.52 Å, 1 Fe at 2.00 Å
O ×1 at 0.5220 0.2852 0.8979; neighbours 1 P at 1.53 Å, 1 Fe at 1.94 Å
O ×1 at 0.1334 0.5083 0.8174; neighbours 1 P at 1.50 Å, 1 Fe at 1.91 Å
O ×1 at 0.6444 0.5952 0.6336; neighbours 1 O at 1.20 Å
O ×1 at 0.9147 0.2162 0.9488; neighbours 1 P at 1.52 Å, 1 Fe at 1.96 Å
O ×1 at 0.4555 0.9549 0.3770; neighbours 1 P at 1.48 Å, 1 Fe at 1.87 Å
O ×1 at 0.0726 0.7648 0.0467; neighbours 1 P at 1.55 Å, 1 Fe at 1.94 Å
O ×1 at 0.7416 0.8573 0.2229; neighbours 1 P at 1.50 Å, 1 Fe at 1.89 Å
O ×1 at 0.7290 0.6098 0.9077; neighbours 1 Fe at 2.38 Å
O ×1 at 0.2615 0.3772 0.0847; neighbours 1 Fe at 2.40 Å
O ×1 at 0.2935 0.8102 0.7547; neighbours 2 P at 1.60–1.62 Å
O ×1 at 0.1348 0.0733 0.5540; neighbours 1 P at 1.54 Å, 2 Fe at 2.01–2.30 Å
O ×1 at 0.8433 0.9229 0.4323; neighbours 1 P at 1.54 Å, 2 Fe at 2.01–2.28 Å
O ×1 at 0.1868 0.6969 0.5674; neighbours 1 P at 1.51 Å, 1 Fe at 1.96 Å
Volume 226.6 Å³ per formula unit, formation energy -707 kcal/mol

### Fe3P2O8
Space group P2_1/c (No. 14), 52 atoms in the conventional cell
Cell: a = 8.811 Å, b = 11.098 Å, c = 6.153 Å, β = 99.76 °
Fe ×4 at 0.7768 0.0853 0.6666; neighbours 5 O at 1.94–2.31 Å
Fe ×4 at 0.8602 0.8065 0.1193; neighbours 5 O at 1.99–2.22 Å
Fe ×4 at 0.5741 0.1172 0.1263; neighbours 5 O at 1.98–2.30 Å
P ×4 at 0.8979 0.4126 0.6940; neighbours 4 O at 1.52–1.54 Å
P ×4 at 0.4075 0.1345 0.6098; neighbours 4 O at 1.51–1.55 Å
O ×4 at 0.0323 0.0394 0.7599; neighbours 1 P at 1.54 Å, 2 Fe at 2.03–2.29 Å
O ×4 at 0.3678 0.4402 0.9030; neighbours 1 P at 1.51 Å, 1 Fe at 2.05 Å
O ×4 at 0.0236 0.3216 0.6723; neighbours 1 P at 1.52 Å, 2 Fe at 2.06–2.22 Å
O ×4 at 0.2243 0.9135 0.0178; neighbours 1 P at 1.54 Å, 2 Fe at 1.94–2.14 Å
O ×4 at 0.4260 0.0619 0.8274; neighbours 1 P at 1.55 Å, 2 Fe at 2.01–2.16 Å
O ×4 at 0.1973 0.6270 0.1313; neighbours 1 P at 1.54 Å, 2 Fe at 1.94–2.30 Å
O ×4 at 0.7236 0.7753 0.3732; neighbours 1 P at 1.55 Å, 2 Fe at 1.99–2.16 Å
O ×4 at 0.4409 0.7048 0.8924; neighbours 1 P at 1.55 Å, 2 Fe at 1.98–2.31 Å
Volume 148.2 Å³ per formula unit, formation energy -642 kcal/mol

### Fe4P9O32
Space group P2_1 (No. 4), 90 atoms in the conventional cell
Cell: a = 6.148 Å, b = 13.996 Å, c = 14.080 Å, β = 90.02 °
Fe ×2 at 0.8860 0.6948 0.3662; neighbours 6 O at 1.90–2.02 Å
Fe ×2 at 0.4255 0.1106 0.9375; neighbours 6 O at 1.90–2.01 Å
Fe ×2 at 0.3640 0.8729 0.5645; neighbours 6 O at 1.80–2.00 Å
Fe ×2 at 0.9101 0.3186 0.1318; neighbours 6 O at 1.82–1.99 Å
P ×2 at 0.9303 0.1230 0.9991; neighbours 4 O at 1.50–1.61 Å
P ×2 at 0.1242 0.0530 0.4660; neighbours 4 O at 1.48–1.58 Å
P ×2 at 0.3732 0.2926 0.8017; neighbours 4 O at 1.49–1.58 Å
P ×2 at 0.5767 0.7583 0.8659; neighbours 4 O at 1.48–1.60 Å
P ×2 at 0.6758 0.1992 0.2983; neighbours 4 O at 1.50–1.57 Å
P ×2 at 0.7506 0.4944 0.2530; neighbours 4 O at 1.50–1.59 Å
P ×2 at 0.8425 0.4555 0.9492; neighbours 4 O at 1.49–1.58 Å
P ×2 at 0.6071 0.2535 0.6313; neighbours 4 O at 1.49–1.59 Å
P ×2 at 0.1225 0.3836 0.4914; neighbours 4 O at 1.48–1.59 Å
O ×2 at 0.6473 0.3320 0.5569; neighbours 1 P at 1.54 Å, 1 Fe at 1.80 Å
O ×2 at 0.3840 0.9217 0.6842; neighbours 1 P at 1.58 Å, 1 Fe at 1.82 Å
O ×2 at 0.8690 0.2409 0.2486; neighbours 1 P at 1.50 Å, 1 Fe at 1.99 Å
O ×2 at 0.0004 0.5413 0.9266; neighbours 2 P at 1.58–1.61 Å
O ×2 at 0.1137 0.7071 0.9355; neighbours 1 P at 1.52 Å, 1 Fe at 1.83 Å
O ×2 at 0.4247 0.1866 0.6085; neighbours 1 P at 1.50 Å, 1 Fe at 1.95 Å
O ×2 at 0.5320 0.7066 0.7664; neighbours 2 P at 1.57–1.60 Å
O ×2 at 0.5823 0.6826 0.9388; neighbours 1 P at 1.48 Å, 1 Fe at 2.01 Å
O ×2 at 0.3934 0.8339 0.8762; neighbours 1 P at 1.55 Å, 1 Fe at 1.88 Å
O ×2 at 0.8861 0.6364 0.0697; neighbours 1 P at 1.50 Å, 1 Fe at 1.95 Å
O ×2 at 0.6697 0.8802 0.5664; neighbours 1 P at 1.52 Å, 1 Fe at 1.88 Å
O ×2 at 0.0736 0.1510 0.4994; neighbours 1 P at 1.48 Å, 1 Fe at 2.00 Å
O ×2 at 0.0630 0.8612 0.5801; neighbours 1 P at 1.55 Å, 1 Fe at 1.87 Å
O ×2 at 0.8811 0.8280 0.4188; neighbours 1 P at 1.48 Å, 1 Fe at 2.01 Å
O ×2 at 0.0382 0.8818 0.9919; neighbours 1 P at 1.51 Å, 1 Fe at 1.98 Å
O ×2 at 0.8215 0.3980 0.8555; neighbours 1 P at 1.55 Å
O ×2 at 0.1892 0.0483 0.3590; neighbours 1 P at 1.56 Å
O ×2 at 0.7121 0.0940 0.3258; neighbours 1 P at 1.54 Å
O ×2 at 0.1710 0.2529 0.7585; neighbours 1 P at 1.49 Å, 1 Fe at 1.97 Å
O ×2 at 0.4069 0.0406 0.8142; neighbours 1 P at 1.50 Å, 1 Fe at 2.00 Å
O ×2 at 0.6779 0.8888 0.1467; neighbours 1 P at 1.56 Å
O ×2 at 0.1176 0.0604 0.6857; neighbours 1 P at 1.50 Å, 1 Fe at 2.02 Å
O ×2 at 0.1902 0.7008 0.3438; neighbours 1 P at 1.49 Å, 1 Fe at 1.90 Å
O ×2 at 0.5103 0.7355 0.1244; neighbours 1 P at 1.50 Å, 1 Fe at 1.99 Å
O ×2 at 0.7293 0.0885 0.9502; neighbours 1 P at 1.50 Å, 1 Fe at 1.90 Å
O ×2 at 0.9100 0.9929 0.4825; neighbours 2 P at 1.58 Å
O ×2 at 0.7849 0.8143 0.8514; neighbours 1 P at 1.51 Å, 1 Fe at 1.89 Å
O ×2 at 0.3663 0.9932 0.0128; neighbours 1 P at 1.49 Å, 1 Fe at 1.99 Å
O ×2 at 0.6172 0.2388 0.3956; neighbours 1 P at 1.52 Å, 1 Fe at 1.96 Å
O ×2 at 0.5389 0.3182 0.7194; neighbours 2 P at 1.58 Å
O ×2 at 0.6797 0.5028 0.4917; neighbours 1 P at 1.52 Å, 1 Fe at 2.00 Å
O ×2 at 0.0771 0.9307 0.8024; neighbours 1 P at 1.59 Å, 1 Fe at 1.82 Å
Volume 605.8 Å³ per formula unit, formation energy -1935 kcal/mol

### Fe2P3O12
Space group P2_1/c (No. 14), 68 atoms in the conventional cell
Cell: a = 7.935 Å, b = 8.283 Å, c = 13.683 Å, β = 123.38 °
Fe ×4 at 0.8680 0.0293 0.6177; neighbours 6 O at 1.80–1.88 Å
Fe ×4 at 0.6292 0.0292 0.8821; neighbours 6 O at 1.83–2.03 Å
P ×4 at 0.7508 0.3784 0.8576; neighbours 4 O at 1.50–1.56 Å
P ×4 at 0.4574 0.2472 0.4939; neighbours 4 O at 1.53 Å
P ×4 at 0.0300 0.1233 0.1448; neighbours 4 O at 1.50–1.56 Å
O ×4 at 0.1381 0.4861 0.7556; neighbours 1 P at 1.56 Å, 1 Fe at 1.80 Å
O ×4 at 0.6218 0.1191 0.5595; neighbours 1 P at 1.53 Å, 1 Fe at 1.81 Å
O ×4 at 0.2538 0.1685 0.4530; neighbours 1 P at 1.53 Å, 1 Fe at 1.88 Å
O ×4 at 0.0173 0.2880 0.1947; neighbours 1 P at 1.55 Å, 1 Fe at 1.85 Å
O ×4 at 0.1313 0.5976 0.0092; neighbours 1 P at 1.54 Å, 1 Fe at 1.83 Å
O ×4 at 0.8925 0.0782 0.3167; neighbours 1 P at 1.55 Å, 1 Fe at 1.83 Å
O ×4 at 0.5458 0.6838 0.6105; neighbours 1 P at 1.53 Å, 1 Fe at 1.93 Å
O ×4 at 0.4993 0.3720 0.5874; neighbours 1 P at 1.53 Å, 1 Fe at 1.84 Å
O ×4 at 0.1784 0.1265 0.1070; neighbours 1 P at 1.52 Å, 1 Fe at 1.94 Å
O ×4 at 0.2739 0.6926 0.6636; neighbours 1 P at 1.56 Å, 1 Fe at 1.83 Å
O ×4 at 0.8229 0.0631 0.0536; neighbours 1 P at 1.50 Å, 1 Fe at 2.00 Å
O ×4 at 0.5601 0.4745 0.7907; neighbours 1 P at 1.50 Å, 1 Fe at 2.03 Å
Volume 187.8 Å³ per formula unit, formation energy -713 kcal/mol